# Crystal structures of CsSb2F7 (computed, ±6 kJ/mol)

a) C2/c, 177.2 Å³ per formula unit, relative energy 0.0 kJ/mol; a = 19.082 Å, b = 6.818 Å, c = 5.449 Å, β = 90.6 °
   Cs (0.750, 0.750, 0.500): 12 F at 3.09–3.46 Å
   Sb (0.919, 0.767, 0.969): 4 F at 1.94–2.23 Å
   F (0.581, 0.120, 0.837): 1 Sb at 1.94 Å, 1 Cs at 3.46 Å
   F (0.632, 0.479, 0.693): 1 Sb at 1.95 Å, 2 Cs at 3.10–3.20 Å
   F (0.678, 0.165, 0.495): 1 Sb at 1.98 Å, 3 Cs at 3.09–3.15 Å
   F (0.000, 0.920, 0.750): 2 Sb at 2.23 Å

b) C2/c, 180.2 Å³ per formula unit, relative energy 18.4 kJ/mol; a = 19.541 Å, b = 5.249 Å, c = 7.072 Å, β = 96.4 °
   Cs (0.500, 0.288, 0.250): 12 F at 2.98–3.32 Å
   Sb (0.834, 0.257, 0.238): 4 F at 1.93–2.21 Å
   F (0.750, 0.750, 0.500): 2 Sb at 2.21 Å
   F (0.838, 0.604, 0.151): 1 Sb at 1.93 Å, 1 Cs at 3.32 Å
   F (0.882, 0.131, 0.034): 1 Sb at 1.93 Å, 2 Cs at 3.18–3.25 Å
   F (0.929, 0.685, 0.855): 1 Sb at 1.98 Å, 3 Cs at 2.98–3.22 Å

c) C2/c, 180.7 Å³ per formula unit, relative energy 18.4 kJ/mol; a = 19.535 Å, b = 5.249 Å, c = 7.096 Å, β = 96.6 °
   Cs (0.500, 0.287, 0.250): 12 F at 2.97–3.30 Å
   Sb (0.666, 0.244, 0.763): 4 F at 1.92–2.21 Å
   F (0.882, 0.868, 0.533): 1 Sb at 1.93 Å, 2 Cs at 3.18–3.25 Å
   F (0.838, 0.397, 0.652): 1 Sb at 1.92 Å, 1 Cs at 3.30 Å
   F (0.929, 0.315, 0.355): 1 Sb at 1.98 Å, 3 Cs at 2.97–3.22 Å
   F (0.750, 0.250, 0.000): 2 Sb at 2.21 Å

# Crystal structures of CsScBr3 (±3 kJ/mol)

A) Pnma, 164.6 Å³ per formula unit, relative energy 29.0 kJ/mol; a = 9.616 Å, b = 4.259 Å, c = 16.080 Å
   Cs (0.074, 0.750, 0.670): 9 Br at 3.55–4.04 Å
   Sc (0.161, 0.250, 0.945): 6 Br at 2.67–2.86 Å
   Br (0.321, 0.750, 0.001): 2 Sc at 2.78 Å, 3 Cs at 3.60–3.67 Å
   Br (0.023, 0.250, 0.098): 3 Sc at 2.80–2.86 Å, 2 Cs at 3.84–4.04 Å
   Br (0.282, 0.250, 0.795): 1 Sc at 2.67 Å, 4 Cs at 3.55–3.57 Å
B) Pm-3m, 163.8 Å³ per formula unit, relative energy 30.5 kJ/mol; a = 5.471 Å
   Cs (0.500, 0.500, 0.500): 12 Br at 3.87 Å
   Sc (0.000, 0.000, 0.000): 6 Br at 2.74 Å
   Br (0.500, 0.000, 0.000): 2 Sc at 2.74 Å, 4 Cs at 3.87 Å
C) P6_3/mmc, 159.2 Å³ per formula unit, relative energy 0.0 kJ/mol; a = 7.709 Å, c = 6.187 Å
   Cs (0.333, 0.667, 0.750): 12 Br at 3.80–3.85 Å
   Sc (0.000, 0.000, 0.000): 6 Br at 2.73 Å
   Br (0.168, 0.336, 0.250): 2 Sc at 2.73 Å, 4 Cs at 3.80–3.85 Å

# Crystal structures of CsScH2As2O8 (±2 kcal/mol)

1) P2_1/c, 191.3 Å³ per formula unit, energy above the lowest 0.0 kcal/mol; a = 5.527 Å, b = 9.289 Å, c = 14.984 Å, β = 95.9 °
   Cs: 13 O at 3.03–3.83 Å
   Sc: 6 O at 2.07–2.14 Å
   As: 4 O at 1.65–1.74 Å
   H: 1 O at 0.98–0.99 Å
   O: 1 As at 1.65–1.74 Å, 0 to 1 Sc at 2.07–2.14 Å, 0 to 3 Cs at 3.03–3.83 Å, 0 to 1 H at 0.98–0.99 Å

2) P-1, 194.6 Å³ per formula unit, energy above the lowest 0.0 kcal/mol; a = 7.460 Å, b = 9.371 Å, c = 10.013 Å, α = 65.4 °, β = 70.7 °, γ = 70.2 °
   Cs: 13 to 14 O at 2.96–4.06 Å
   Sc: 6 O at 2.04–2.15 Å
   As: 4 O at 1.65–1.74 Å
   H: 1 O at 0.99 Å
   O: 1 As at 1.65–1.74 Å, 0 to 1 Sc at 2.04–2.15 Å, 0 to 3 Cs at 2.96–4.06 Å, 0 to 1 H at 0.99 Å

# Crystal structures of CsSeBr3 (±3 kJ/mol)

1) Pm-3m, 159.8 Å³ per formula unit, energy above the lowest 6.3 kJ/mol; a = 5.426 Å
   Cs (0.500, 0.500, 0.500): 12 Br at 3.84 Å
   Se (0.000, 0.000, 0.000): 6 Br at 2.71 Å
   Br (0.500, 0.000, 0.000): 2 Se at 2.71 Å, 4 Cs at 3.84 Å

2) P2_1, 181.1 Å³ per formula unit, energy above the lowest 0.0 kJ/mol; a = 5.220 Å, b = 9.083 Å, c = 7.725 Å, β = 98.5 °
   Cs (0.193, 0.249, 0.153): 9 Br at 3.51–4.69 Å
   Se (0.030, 0.983, 0.489): 3 Br at 2.36–2.59 Å
   Br (0.315, 0.016, 0.790): 1 Se at 2.59 Å, 3 Cs at 3.51–3.67 Å
   Br (0.283, 0.484, 0.801): 1 Se at 2.57 Å, 3 Cs at 3.52–3.63 Å
   Br (0.749, 0.268, 0.580): 1 Se at 2.36 Å, 3 Cs at 4.06–4.69 Å

# Crystal structures of CsSeO4 (±7 meV/atom)

1) C2, 117.0 Å³ per formula unit, relative energy 0 meV/atom
   Cs: 11 O at 3.10–3.53 Å
   Se: 4 O at 1.61–1.68 Å
   O: 1 Se at 1.67 Å, 3 Cs at 3.13–3.53 Å
   O: 1 Se at 1.61 Å, 3 Cs at 3.13–3.38 Å
   O: 1 Se at 1.68 Å, 2 Cs at 3.21–3.48 Å
   O: 1 Se at 1.61 Å, 3 Cs at 3.10–3.19 Å

2) C2/c, 116.5 Å³ per formula unit, relative energy 3 meV/atom
   Cs: 12 O at 3.05–3.48 Å
   Se: 4 O at 1.61–1.68 Å
   O: 1 Se at 1.61 Å, 3 Cs at 3.05–3.48 Å
   O: 1 Se at 1.68 Å, 3 Cs at 3.11–3.33 Å

# Crystal structures of CsSmP4O12 (±3 kcal/mol)

A) P2_1/c, 247.8 Å³ per formula unit, energy above the lowest 0.0 kcal/mol
   Cs: 14 O at 3.05–3.90 Å
   Sm: 8 O at 2.35–2.46 Å
   P: 4 O at 1.48–1.61 Å
   O: 1 to 2 P at 1.48–1.61 Å, 0 to 1 Sm at 2.35–2.46 Å, 0 to 2 Cs at 3.05–3.90 Å

B) Cc, 286.3 Å³ per formula unit, energy above the lowest 4.0 kcal/mol
   Cs: 12 O at 3.08–3.63 Å
   Sm: 8 O at 2.37–2.48 Å
   P: 4 O at 1.47–1.63 Å
   O: 1 to 2 P at 1.47–1.63 Å, 0 to 1 Sm at 2.37–2.48 Å, 0 to 2 Cs at 3.08–3.63 Å